# Crystal structure (calculated, ±0.03 eV per atom)

CsSm2I5
Space group P2_1/c (No. 14), 32 atoms in the conventional cell
Cell: a = 10.143 Å, b = 8.978 Å, c = 14.174 Å, β = 90.42 °
Cs ×4 at 0.0076 0.9398 0.8322; neighbours 9 I at 3.71–4.16 Å
Sm ×4 at 0.5018 0.9688 0.8202; neighbours 8 I at 3.33–3.53 Å
Sm ×4 at 0.7460 0.9247 0.5068; neighbours 7 I at 3.26–3.43 Å
I ×4 at 0.0402 0.8211 0.5741; neighbours 2 Sm at 3.26–3.36 Å, 3 Cs at 3.71–4.16 Å
I ×4 at 0.7127 0.1594 0.6847; neighbours 3 Sm at 3.30–3.53 Å, 2 Cs at 3.80–4.14 Å
I ×4 at 0.7232 0.6863 0.7820; neighbours 3 Sm at 3.33–3.43 Å, 2 Cs at 3.74–3.88 Å
I ×4 at 0.7099 0.5447 0.5028; neighbours 3 Sm at 3.33–3.43 Å, 2 Cs at 3.80–3.88 Å
I ×4 at 0.5433 0.3362 0.9029; neighbours 4 Sm at 3.31–3.53 Å
Volume 322.7 Å³ per formula unit, formation energy -14.93 eV per formula unit